Crystal structure (computed, machine-learned potential, ±5 kJ/mol per atom)

### HoTmRu2
Space group Fm-3m (No. 225), 16 atoms in the conventional cell
Cell: a = 6.679 Å
Ho ×4; neighbours 8 Ru at 2.89 Å, 6 Tm at 3.34 Å, 12 Ho at 4.72 Å
Tm ×4; neighbours 8 Ru at 2.89 Å, 6 Ho at 3.34 Å, 12 Tm at 4.72 Å
Ru ×8; neighbours 4 Tm at 2.89 Å, 4 Ho at 2.89 Å, 6 Ru at 3.34 Å
Volume 74.5 Å³ per formula unit, formation energy -138 kJ/mol